# Crystal structure (calculated, ±3 kJ/mol per atom)

### SrLa2Mn2O7
Space group I4mm (No. 107), 24 atoms in the conventional cell
Cell: a = 3.858 Å, c = 20.394 Å
Sr ×2 at 0.0000 0.0000 0.6831; neighbours 9 O at 2.46–2.77 Å
La ×2 at 0.0000 0.0000 0.5037; neighbours 12 O at 2.63–2.83 Å
La ×2 at 0.5000 0.5000 0.8180; neighbours 9 O at 2.30–2.74 Å
Mn ×2 at 0.0000 0.0000 0.9029; neighbours 6 O at 1.90–2.02 Å
Mn ×2 at 0.5000 0.5000 0.5990; neighbours 6 O at 1.94–2.17 Å
O ×2 at 0.0000 0.0000 0.8038; neighbours 1 Mn at 2.02 Å, 1 Sr at 2.46 Å, 4 La at 2.74 Å
O ×2 at 0.5000 0.5000 0.7055; neighbours 1 Mn at 2.17 Å, 1 La at 2.30 Å, 4 Sr at 2.77 Å
O ×2 at 0.0000 0.0000 0.9958; neighbours 2 Mn at 1.90–2.10 Å, 4 La at 2.73 Å
O ×4 at 0.5000 0.0000 0.9025; neighbours 2 Mn at 1.93 Å, 4 La at 2.59–2.83 Å
O ×4 at 0.0000 0.5000 0.5916; neighbours 2 Mn at 1.94 Å, 2 La at 2.63 Å, 2 Sr at 2.68 Å
Volume 151.8 Å³ per formula unit, formation energy -3479 kJ/mol
Same arrangement of atoms: SrNd2Fe2O7, SrLa2Fe2O7, KBa2Bi2O7